Crystal structure (calculated, machine-learned potential, ±0.05 eV per atom)

MgBi
Space group Cm (No. 8), 12 atoms in the conventional cell
Cell: a = 14.001 Å, b = 3.510 Å, c = 6.572 Å, β = 93.07 °
Mg ×2 at 0.9754 0.0000 0.9560
Mg ×2 at 0.9732 0.0000 0.4269
Mg ×2 at 0.6301 0.0000 0.2078
Bi ×2 at 0.6122 0.0000 0.6997
Bi ×2 at 0.8289 0.5000 0.6886
Bi ×2 at 0.8133 0.5000 0.1877
Volume 53.8 Å³ per formula unit, formation energy −0.19 eV per formula unit

* * *

Crystal structure (±0.05 eV/atom)

Mg3Bi
Space group Pm-3m (No. 221), 4 atoms in the conventional cell
Cell: a = 4.572 Å
Mg ×3 at 0.0000 0.0000 0.5000
Bi ×1 at 0.5000 0.5000 0.5000
Volume 95.6 Å³ per formula unit, formation energy -0.129 eV/atom
Same arrangement of atoms: CePr3, CoAu3, KAc3, AuHg3